## Crystal structures (computed, machine-learned potential, ±1.2 kcal/mol per atom)

### GaPtO2
Space group R-3m (No. 166), 12 atoms in the conventional cell
Cell: a = 2.898 Å, c = 18.222 Å
Ga ×3 at 0.0000 0.0000 0.5000; neighbours 6 O at 1.96 Å
Pt ×3 at 0.6667 0.3333 0.3333; neighbours 2 O at 2.02 Å
O ×6 at 0.3333 0.6667 0.5557; neighbours 3 Ga at 1.96 Å, 1 Pt at 2.02 Å
Volume 44.2 Å³ per formula unit, formation energy -136 kcal/mol

### Mo3C8N2S13
Space group P1 (No. 1), 26 atoms in the conventional cell
Cell: a = 6.597 Å, b = 9.563 Å, c = 9.803 Å, α = 118.47 °, β = 106.74 °, γ = 92.70 °
Mo ×1 at 0.4493 0.6263 0.1231; neighbours 7 S at 2.36–2.54 Å, 2 Mo at 2.66–2.71 Å
Mo ×1 at 0.4791 0.8398 0.4385; neighbours 7 S at 2.37–2.50 Å, 2 Mo at 2.69–2.71 Å
Mo ×1 at 0.3776 0.5159 0.3120; neighbours 7 S at 2.35–2.62 Å, 2 Mo at 2.66–2.69 Å
C ×1 at 0.8028 0.0289 0.0732; neighbours 2 C at 1.43–1.57 Å, 1 N at 1.45 Å
C ×1 at 0.9541 0.9081 0.0767; neighbours 1 N at 1.56 Å, 2 C at 1.57 Å
C ×1 at 0.9795 0.1641 0.1441; neighbours 2 C at 1.43 Å, 1 S at 1.73 Å
C ×1 at 0.0486 0.0296 0.0339; neighbours 2 C at 1.43–1.57 Å, 1 N at 1.46 Å
C ×1 at 0.0428 0.4274 0.7790; neighbours 2 C at 1.41–1.61 Å, 1 N at 1.52 Å, 1 S at 1.76 Å
C ×1 at 0.8283 0.2420 0.7265; neighbours 2 C at 1.44–1.62 Å, 1 N at 1.52 Å, 1 S at 1.77 Å
C ×1 at 0.9095 0.2703 0.5988; neighbours 1 N at 1.40 Å, 2 C at 1.61 Å
C ×1 at 0.0376 0.3314 0.8522; neighbours 2 C at 1.41–1.44 Å, 1 S at 1.73 Å
S ×1 at 0.2235 0.6126 0.8615; neighbours 1 C at 1.76 Å, 1 S at 2.04 Å, 1 Mo at 2.50 Å
S ×1 at 0.3305 0.0781 0.5758; neighbours 1 S at 2.03 Å, 1 Mo at 2.45 Å
S ×1 at 0.1050 0.3405 0.3354; neighbours 1 C at 1.73 Å, 1 S at 2.03 Å, 1 Mo at 2.53 Å
S ×1 at 0.5204 0.5603 0.8656; neighbours 1 S at 2.04 Å, 1 Mo at 2.49 Å
S ×1 at 0.6371 0.0976 0.7151; neighbours 1 C at 1.77 Å, 1 S at 2.03 Å, 1 Mo at 2.50 Å
S ×1 at 0.4122 0.3062 0.3896; neighbours 1 S at 2.03 Å, 1 Mo at 2.46 Å
S ×1 at 0.1548 0.6635 0.2187; neighbours 3 Mo at 2.36 Å
S ×1 at 0.2677 0.3290 0.9906; neighbours 1 C at 1.73 Å, 2 Mo at 2.54–2.62 Å
S ×1 at 0.5109 0.9270 0.2433; neighbours 1 S at 2.02 Å, 2 Mo at 2.48 Å
S ×1 at 0.3753 0.7207 0.5912; neighbours 1 S at 2.03 Å, 2 Mo at 2.48–2.50 Å
S ×1 at 0.6811 0.4792 0.2224; neighbours 2 Mo at 2.39–2.43 Å
S ×1 at 0.7614 0.8409 0.3275; neighbours 1 S at 2.02 Å, 2 Mo at 2.40 Å
S ×1 at 0.6660 0.6943 0.5612; neighbours 1 S at 2.03 Å, 2 Mo at 2.35–2.41 Å
N ×1 at 0.8378 0.9209 0.9210; neighbours 3 C at 1.45–1.56 Å
N ×1 at 0.7982 0.3785 0.6896; neighbours 3 C at 1.40–1.52 Å
Volume 507.9 Å³ per formula unit, formation energy 316 kcal/mol

### MgSn
Space group Pm (No. 6), 6 atoms in the conventional cell
Cell: a = 4.531 Å, b = 4.531 Å, c = 7.117 Å, β = 90.18 °
Mg ×1 at 0.0004 0.0000 0.6092; neighbours 6 Sn at 2.93–3.24 Å, 6 Mg at 3.20–3.25 Å
Mg ×1 at 0.4982 0.0000 0.2827; neighbours 5 Sn at 2.84–3.24 Å, 4 Mg at 3.24 Å
Mg ×1 at 0.4999 0.5000 0.6092; neighbours 6 Sn at 2.93–3.24 Å, 6 Mg at 3.20–3.25 Å
Sn ×1 at 0.0011 0.5000 0.9345; neighbours 5 Sn at 2.94–3.23 Å, 4 Mg at 3.24 Å
Sn ×1 at 0.9987 0.5000 0.3478; neighbours 8 Mg at 2.93–3.24 Å, 1 Sn at 2.94 Å
Sn ×1 at 0.5017 0.0000 0.8832; neighbours 5 Mg at 2.84–2.99 Å, 4 Sn at 3.22 Å
Volume 48.7 Å³ per formula unit, formation energy -6 kcal/mol

### Dy5C2I9
Space group P2_1/c (No. 14), 64 atoms in the conventional cell
Cell: a = 10.398 Å, b = 17.042 Å, c = 13.893 Å, β = 121.09 °
Dy ×4 at 0.4919 0.4446 0.2456; neighbours 1 C at 2.21 Å, 5 I at 2.95–3.18 Å
Dy ×4 at 0.7036 0.1806 0.0512; neighbours 1 C at 2.21 Å, 5 I at 2.95–3.21 Å
Dy ×4 at 0.4860 0.6572 0.2813; neighbours 2 C at 2.48–2.52 Å, 5 I at 2.90–3.45 Å
Dy ×4 at 0.6530 0.5462 0.5389; neighbours 4 C at 2.60–2.63 Å, 4 I at 3.10–3.35 Å
Dy ×4 at 0.8474 0.0570 0.3039; neighbours 2 C at 2.50–2.52 Å, 5 I at 2.91–3.32 Å
C ×4 at 0.5740 0.4712 0.6661; neighbours 1 C at 1.43 Å, 5 Dy at 2.21–2.63 Å
C ×4 at 0.6212 0.0870 0.1161; neighbours 1 C at 1.43 Å, 5 Dy at 2.21–2.63 Å
I ×4 at 0.4038 0.4340 0.8501; neighbours 2 Dy at 2.95–3.04 Å
I ×4 at 0.0091 0.1829 0.2510; neighbours 2 Dy at 2.95–3.04 Å
I ×4 at 0.1828 0.0599 0.5372; neighbours 3 Dy at 3.02–3.32 Å
I ×4 at 0.3987 0.8111 0.3558; neighbours 3 Dy at 3.03–3.18 Å
I ×4 at 0.3968 0.3013 0.3311; neighbours 4 Dy at 3.09–3.45 Å
I ×4 at 0.1924 0.6849 0.0558; neighbours 3 Dy at 3.08–3.21 Å
I ×4 at 0.8120 0.4376 0.4460; neighbours 3 Dy at 3.03–3.17 Å
I ×4 at 0.7915 0.8203 0.9673; neighbours 2 Dy at 2.90–3.12 Å
I ×4 at 0.9785 0.9321 0.2397; neighbours 2 Dy at 2.91–3.10 Å
Volume 527.1 Å³ per formula unit, formation energy -516 kcal/mol

### Ca2LuVO6
Space group Fm-3m (No. 225), 40 atoms in the conventional cell
Cell: a = 7.931 Å
Ca ×8 at 0.7500 0.7500 0.7500; neighbours 12 O at 2.81 Å
Lu ×4 at 0.5000 0.5000 0.5000; neighbours 6 O at 2.11 Å
V ×4 at 0.0000 0.0000 0.0000; neighbours 6 O at 1.85 Å
O ×24 at 0.7667 0.0000 0.0000; neighbours 1 V at 1.85 Å, 1 Lu at 2.11 Å, 4 Ca at 2.81 Å
Volume 124.7 Å³ per formula unit, formation energy -704 kcal/mol

### MgNi8Ti8O24
Space group P1 (No. 1), 41 atoms in the conventional cell
Cell: a = 5.511 Å, b = 8.980 Å, c = 9.004 Å, α = 67.84 °, β = 83.88 °, γ = 83.81 °
Mg ×1 at 0.0037 0.2521 0.2498; neighbours 6 O at 2.00–2.04 Å
Ti ×1 at 0.2979 0.8288 0.8243; neighbours 6 O at 1.93–2.10 Å
Ti ×1 at 0.2077 0.4288 0.9220; neighbours 6 O at 1.85–2.13 Å, 1 Ti at 2.90 Å
Ti ×1 at 0.2109 0.9240 0.4242; neighbours 6 O at 1.86–2.11 Å
Ti ×1 at 0.7234 0.4335 0.4365; neighbours 6 O at 1.83–2.19 Å
Ti ×1 at 0.2952 0.5743 0.5757; neighbours 6 O at 1.87–2.13 Å, 1 Ti at 2.90 Å
Ti ×1 at 0.7943 0.0653 0.5887; neighbours 6 O at 1.82–2.23 Å
Ti ×1 at 0.7890 0.5951 0.0692; neighbours 6 O at 1.84–2.28 Å
Ti ×1 at 0.3020 0.0650 0.0588; neighbours 6 O at 1.81–2.28 Å
Ni ×1 at 0.7060 0.9257 0.9275; neighbours 6 O at 1.98–2.17 Å
Ni ×1 at 0.8047 0.8290 0.3228; neighbours 6 O at 2.00–2.15 Å
Ni ×1 at 0.7984 0.3231 0.8319; neighbours 6 O at 2.00–2.20 Å
Ni ×1 at 0.7060 0.6751 0.6737; neighbours 6 O at 2.02–2.14 Å
Ni ×1 at 0.3516 0.3332 0.3358; neighbours 6 O at 1.99–2.13 Å
Ni ×1 at 0.2008 0.1799 0.6720; neighbours 6 O at 2.03–2.19 Å
Ni ×1 at 0.1993 0.6692 0.1822; neighbours 6 O at 2.02–2.18 Å
Ni ×1 at 0.6611 0.1675 0.1662; neighbours 6 O at 1.96–2.18 Å
O ×1 at 0.3463 0.7824 0.6150; neighbours 3 Ti at 1.88–2.08 Å, 1 Ni at 2.14 Å
O ×1 at 0.1474 0.6183 0.9700; neighbours 3 Ti at 1.90–2.08 Å, 1 Ni at 2.18 Å
O ×1 at 0.0072 0.9723 0.7708; neighbours 2 Ti at 1.93–1.98 Å, 2 Ni at 2.03–2.09 Å
O ×1 at 0.0185 0.5267 0.7216; neighbours 2 Ti at 1.88–2.03 Å, 2 Ni at 2.04–2.16 Å
O ×1 at 0.8542 0.8867 0.5274; neighbours 2 Ti at 1.87–2.09 Å, 2 Ni at 2.06–2.14 Å
O ×1 at 0.8495 0.2802 0.6208; neighbours 2 Ti at 1.86–2.11 Å, 2 Ni at 2.06 Å
O ×1 at 0.8513 0.7691 0.1283; neighbours 1 Ti at 1.90 Å, 3 Ni at 2.00–2.05 Å
O ×1 at 0.6468 0.7168 0.8802; neighbours 2 Ti at 1.84–2.09 Å, 2 Ni at 2.02–2.14 Å
O ×1 at 0.6277 0.1270 0.9701; neighbours 1 Ti at 1.93 Å, 3 Ni at 1.96–2.00 Å
O ×1 at 0.6604 0.6193 0.4775; neighbours 2 Ti at 1.83–2.13 Å, 2 Ni at 2.06 Å
O ×1 at 0.4861 0.4751 0.7832; neighbours 2 Ti at 1.85–2.09 Å, 2 Ni at 2.05–2.13 Å
O ×1 at 0.4815 0.9668 0.2761; neighbours 2 Ti at 1.86–2.12 Å, 2 Ni at 2.01–2.04 Å
O ×1 at 0.5083 0.0286 0.7127; neighbours 2 Ti at 1.82–2.10 Å, 2 Ni at 2.03–2.16 Å
O ×1 at 0.5283 0.5319 0.2263; neighbours 2 Ti at 1.88–2.12 Å, 2 Ni at 1.99–2.07 Å
O ×1 at 0.3697 0.3848 0.5327; neighbours 2 Ti at 1.88–2.07 Å, 2 Ni at 2.01–2.05 Å
O ×1 at 0.3352 0.8756 0.0276; neighbours 2 Ti at 1.81–2.06 Å, 2 Ni at 2.02–2.17 Å
O ×1 at 0.3270 0.2857 0.1231; neighbours 2 Ti at 1.92–2.28 Å, 1 Mg at 2.00 Å, 2 Ni at 2.02–2.13 Å
O ×1 at 0.1511 0.2205 0.8839; neighbours 2 Ti at 1.87–2.09 Å, 2 Ni at 2.06–2.08 Å
O ×1 at 0.1598 0.7191 0.3878; neighbours 2 Ti at 1.87–2.04 Å, 2 Ni at 2.05–2.13 Å
O ×1 at 0.1614 0.1233 0.4593; neighbours 2 Ti at 1.92–2.23 Å, 1 Mg at 2.03 Å, 2 Ni at 2.12–2.19 Å
O ×1 at 0.0050 0.4601 0.2895; neighbours 2 Ti at 1.90–2.28 Å, 1 Mg at 2.03 Å, 2 Ni at 2.11 Å
O ×1 at 0.0126 0.0387 0.2175; neighbours 2 Ti at 2.00–2.11 Å, 1 Mg at 2.04 Å, 2 Ni at 2.15 Å
O ×1 at 0.8525 0.3822 0.0410; neighbours 2 Ti at 2.01–2.13 Å, 1 Mg at 2.02 Å, 2 Ni at 2.16–2.20 Å
O ×1 at 0.6852 0.2189 0.3822; neighbours 2 Ti at 1.96–2.19 Å, 1 Mg at 2.00 Å, 2 Ni at 2.01–2.18 Å
Volume 409.2 Å³ per formula unit, formation energy -2306 kcal/mol

### CsNbP2O8
Space group P2_1/c (No. 14), 48 atoms in the conventional cell
Cell: a = 4.904 Å, b = 8.839 Å, c = 18.372 Å, β = 99.86 °
Cs ×4 at 0.1572 0.7085 0.9388; neighbours 10 O at 3.06–3.99 Å
Nb ×4 at 0.6645 0.0560 0.8342; neighbours 6 O at 1.72–2.24 Å
P ×4 at 0.1967 0.2855 0.8952; neighbours 4 O at 1.47–1.62 Å
P ×4 at 0.8721 0.3785 0.7573; neighbours 4 O at 1.50–1.59 Å
O ×4 at 0.5912 0.9334 0.9008; neighbours 1 Nb at 1.72 Å, 2 Cs at 3.08–3.39 Å
O ×4 at 0.4298 0.2295 0.8564; neighbours 1 P at 1.53 Å, 1 Nb at 2.00 Å, 1 Cs at 3.99 Å
O ×4 at 0.9902 0.1564 0.8991; neighbours 1 P at 1.54 Å, 1 Nb at 2.03 Å, 1 Cs at 3.40 Å
O ×4 at 0.2850 0.3646 0.9658; neighbours 1 P at 1.47 Å, 3 Cs at 3.06–3.13 Å
O ×4 at 0.0334 0.4087 0.8388; neighbours 2 P at 1.59–1.62 Å, 1 Cs at 3.22 Å
O ×4 at 0.7818 0.2167 0.7507; neighbours 1 P at 1.50 Å, 1 Nb at 2.24 Å, 1 Cs at 3.54 Å
O ×4 at 0.3639 0.9928 0.7512; neighbours 1 P at 1.52 Å, 1 Nb at 2.01 Å
O ×4 at 0.9315 0.9141 0.7962; neighbours 1 P at 1.52 Å, 1 Nb at 2.02 Å, 1 Cs at 3.22 Å
Volume 196.2 Å³ per formula unit, formation energy -740 kcal/mol

### NiH44C12N8Cl2O10
Space group P1 (No. 1), 77 atoms in the conventional cell
Cell: a = 8.102 Å, b = 9.854 Å, c = 10.253 Å, α = 95.81 °, β = 101.40 °, γ = 103.48 °
Ni: neighbours 2 N at 1.74–1.80 Å
H: neighbours 0 to 1 C at 1.08–1.10 Å, 0 to 1 O at 0.97–1.00 Å, 0 to 1 N at 1.01–1.03 Å
C: neighbours 0 to 3 H at 1.08–1.10 Å, 0 to 1 O at 1.38 Å, 0 to 2 N at 1.15–1.49 Å, 0 to 2 C at 1.47–1.52 Å
N: neighbours 0 to 2 H at 1.01–1.03 Å, 1 to 2 C at 1.15–1.49 Å, 0 to 1 Ni at 1.74–1.80 Å
O: neighbours 1 to 2 H at 0.97–1.00 Å, 0 to 1 C at 1.38 Å, 0 to 1 O at 1.45 Å
Volume 771.0 Å³ per formula unit, formation energy -487 kcal/mol


## Crystal structures (±5 kJ/mol per atom)

### MgY2Se4
Space group P-1 (No. 2), 28 atoms in the conventional cell
Cell: a = 7.589 Å, b = 9.077 Å, c = 12.135 Å, α = 99.94 °, β = 96.43 °, γ = 92.04 °
Y ×2 at 0.8597 0.2924 0.6525; neighbours 5 Se at 2.67–2.99 Å
Y ×2 at 0.7479 0.1254 0.9964; neighbours 6 Se at 2.84–2.96 Å
Y ×2 at 0.6299 0.4467 0.3351; neighbours 5 Se at 2.66–3.15 Å
Y ×2 at 0.6398 0.9779 0.3562; neighbours 5 Se at 2.67–2.97 Å
Mg ×2 at 0.8643 0.7934 0.6936; neighbours 4 Se at 2.47–2.60 Å
Mg ×2 at 0.7571 0.5953 0.9898; neighbours 5 Se at 2.69–2.89 Å
Se ×2 at 0.8961 0.3514 0.8808; neighbours 2 Mg at 2.69–2.89 Å, 2 Y at 2.71–2.94 Å
Se ×2 at 0.8852 0.8357 0.9013; neighbours 2 Mg at 2.47–2.78 Å, 2 Y at 2.90–2.96 Å
Se ×2 at 0.8495 0.2367 0.4018; neighbours 1 Mg at 2.57 Å, 3 Y at 2.73–2.99 Å
Se ×2 at 0.7906 0.7169 0.3569; neighbours 3 Y at 2.66–2.67 Å
Se ×2 at 0.7090 0.0028 0.6044; neighbours 1 Mg at 2.60 Å, 3 Y at 2.75–2.97 Å
Se ×2 at 0.7015 0.5434 0.5986; neighbours 1 Mg at 2.57 Å, 3 Y at 2.72–3.15 Å
Se ×2 at 0.5903 0.9446 0.1320; neighbours 3 Y at 2.67–2.84 Å
Se ×2 at 0.5940 0.3973 0.1058; neighbours 2 Y at 2.72–2.94 Å, 2 Mg at 2.79 Å
Volume 204.2 Å³ per formula unit, formation energy -1205 kJ/mol

### Hf2CoCu
Space group Pm (No. 6), 4 atoms in the conventional cell
Cell: a = 3.211 Å, b = 4.143 Å, c = 5.128 Å, β = 106.07 °
Hf ×1 at 0.6324 0.0000 0.6625; neighbours 4 Cu at 2.69 Å, 3 Co at 2.70–2.76 Å, 10 Hf at 3.21–4.14 Å
Hf ×1 at 0.3692 0.5000 0.0924; neighbours 4 Co at 2.68 Å, 3 Cu at 2.70–2.75 Å, 10 Hf at 3.21–4.14 Å
Co ×1 at 0.9248 0.0000 0.2093; neighbours 2 Cu at 2.62 Å, 7 Hf at 2.68–2.76 Å, 2 Co at 3.21 Å
Cu ×1 at 0.0737 0.5000 0.5358; neighbours 2 Co at 2.62 Å, 7 Hf at 2.69–2.75 Å, 2 Cu at 3.21 Å
Volume 65.6 Å³ per formula unit, formation energy -103 kJ/mol